Crystal structures (computed, ±3 kJ/mol per atom)

MgAl2O2F8
Space group Fmmm (No. 69), 52 atoms in the conventional cell
Cell: a = 7.033 Å, b = 7.247 Å, c = 12.320 Å
Mg ×4 at 0.0000 0.5000 0.5000; neighbours 4 F at 1.91 Å, 2 O at 2.21 Å
Al ×8 at 0.2500 0.0000 0.7500; neighbours 6 F at 1.77–1.81 Å
O ×8 at 0.5000 0.1957 0.0000; neighbours 1 Mg at 2.21 Å
F ×16 at 0.1924 0.0000 0.8901; neighbours 1 Al at 1.77 Å, 1 Mg at 1.91 Å
F ×8 at 0.0000 0.0000 0.7148; neighbours 2 Al at 1.81 Å
F ×8 at 0.2500 0.7500 0.7500; neighbours 2 Al at 1.81 Å
Volume 157.0 Å³ per formula unit, formation energy −3617 kJ/mol

Mn3Al2F15
Space group P2_1 (No. 4), 40 atoms in the conventional cell
Cell: a = 5.296 Å, b = 9.487 Å, c = 9.746 Å, β = 93.85 °
Mn ×2 at 0.1587 0.4954 0.1642; neighbours 6 F at 1.71–2.12 Å
Mn ×2 at 0.5469 0.4683 0.4812; neighbours 5 F at 1.81–2.05 Å
Mn ×2 at 0.7763 0.5339 0.8348; neighbours 6 F at 1.71–2.18 Å
Al ×2 at 0.0562 0.2612 0.6234; neighbours 6 F at 1.77–1.84 Å
Al ×2 at 0.3758 0.2428 0.9445; neighbours 6 F at 1.79–1.86 Å
F ×2 at 0.4377 0.1952 0.1211; neighbours 1 Al at 1.79 Å, 1 Mn at 1.97 Å
F ×2 at 0.7974 0.3046 0.5046; neighbours 1 Al at 1.78 Å, 1 Mn at 2.05 Å
F ×2 at 0.3007 0.2448 0.7626; neighbours 2 Al at 1.79–1.82 Å
F ×2 at 0.8738 0.6062 0.0441; neighbours 1 Al at 1.86 Å, 2 Mn at 2.12–2.18 Å
F ×2 at 0.1477 0.6374 0.3038; neighbours 1 Al at 1.77 Å, 1 Mn at 1.92 Å
F ×2 at 0.5437 0.5331 0.6555; neighbours 2 Mn at 1.81–2.07 Å
F ×2 at 0.4605 0.4333 0.3016; neighbours 2 Mn at 1.81–2.10 Å
F ×2 at 0.9439 0.3939 0.7355; neighbours 1 Al at 1.79 Å, 1 Mn at 1.90 Å
F ×2 at 0.1588 0.3755 0.0001; neighbours 1 Al at 1.81 Å, 1 Mn at 1.96 Å
F ×2 at 0.4032 0.8852 0.0761; neighbours 1 Al at 1.81 Å, 1 Mn at 1.94 Å
F ×2 at 0.7448 0.8700 0.4749; neighbours 1 Al at 1.80 Å, 1 Mn at 1.88 Å
F ×2 at 0.0724 0.9033 0.7611; neighbours 1 Mn at 1.71 Å
F ×2 at 0.0024 0.1479 0.2206; neighbours 1 Mn at 1.71 Å
F ×2 at 0.2063 0.1078 0.5462; neighbours 1 Al at 1.84 Å, 1 Mn at 1.89 Å
F ×2 at 0.6058 0.1102 0.9155; neighbours 1 Al at 1.79 Å, 1 Mn at 1.86 Å
Volume 244.3 Å³ per formula unit, formation energy −5960 kJ/mol

---

Crystal structures (±0.7 kcal/mol per atom)

### MnAlF5
Space group Cmcm (No. 63), 28 atoms in the conventional cell
Cell: a = 3.567 Å, b = 9.860 Å, c = 9.471 Å
Mn ×4; neighbours 6 F at 2.02–2.21 Å
Al ×4; neighbours 6 F at 1.76–1.83 Å
F ×4; neighbours 2 Al at 1.79 Å
F ×8; neighbours 1 Al at 1.83 Å, 2 Mn at 2.21 Å
F ×8; neighbours 1 Al at 1.76 Å, 1 Mn at 2.02 Å
Volume 83.3 Å³ per formula unit, formation energy −567 kcal/mol

---

### Mn3AlF15
Space group P2_1 (No. 4), 38 atoms in the conventional cell
Cell: a = 5.194 Å, b = 9.184 Å, c = 9.632 Å, β = 99.22 °
Mn ×2; neighbours 6 F at 1.70–1.94 Å
Mn ×2; neighbours 6 F at 1.71–2.26 Å
Mn ×2; neighbours 6 F at 1.70–1.92 Å
Al ×2; neighbours 6 F at 1.75–1.89 Å
F ×2; neighbours 1 Mn at 1.83 Å, 1 Al at 1.89 Å
F ×2
F ×2; neighbours 1 Al at 1.75 Å, 1 Mn at 1.88 Å
F ×2; neighbours 2 Mn at 1.88 Å
F ×2; neighbours 1 Mn at 1.85 Å, 1 Al at 1.87 Å
F ×2; neighbours 2 Mn at 1.82–2.14 Å
F ×2; neighbours 2 Mn at 1.75–2.26 Å
F ×2; neighbours 2 Mn at 1.84–1.94 Å
F ×2; neighbours 1 Mn at 1.71 Å
F ×2; neighbours 1 Al at 1.81 Å, 1 Mn at 1.94 Å
F ×2; neighbours 1 Al at 1.77 Å, 1 Mn at 1.92 Å
F ×2; neighbours 1 Mn at 1.71 Å
F ×2; neighbours 1 Mn at 1.70 Å
F ×2; neighbours 1 Mn at 1.70 Å
F ×2; neighbours 1 Al at 1.79 Å, 1 Mn at 1.91 Å
Volume 226.8 Å³ per formula unit, formation energy −1096 kcal/mol

---

### AlMo3F15
Space group P2_1/m (No. 11), 38 atoms in the conventional cell
Cell: a = 5.840 Å, b = 9.617 Å, c = 9.708 Å, β = 105.25 °
Al ×2; neighbours 4 F at 1.64–1.73 Å
Mo ×2; neighbours 6 F at 1.85–2.06 Å
Mo ×4; neighbours 7 F at 1.83–2.10 Å
F ×2; neighbours 1 Al at 1.64 Å
F ×2; neighbours 2 Mo at 2.06 Å
F ×2; neighbours 1 Al at 1.64 Å
F ×4; neighbours 2 Mo at 2.00–2.04 Å
F ×4; neighbours 2 Mo at 2.04–2.06 Å
F ×4; neighbours 2 Mo at 2.04 Å
F ×4; neighbours 1 Mo at 1.85 Å
F ×4; neighbours 1 Al at 1.73 Å, 1 Mo at 2.10 Å
F ×4; neighbours 1 Mo at 1.83 Å
Volume 263.0 Å³ per formula unit, formation energy −1127 kcal/mol

---

### AlNF4
Space group P-1 (No. 2), 12 atoms in the conventional cell
Cell: a = 4.857 Å, b = 5.030 Å, c = 6.610 Å, α = 92.05 °, β = 105.64 °, γ = 90.19 °
Al ×1; neighbours 6 F at 1.69–1.87 Å
Al ×1; neighbours 6 F at 1.73–2.08 Å
N ×2; neighbours 1 N at 1.22 Å, 1 F at 1.42 Å
F ×2; neighbours 1 Al at 1.69 Å
F ×2; neighbours 1 N at 1.42 Å, 1 Al at 2.08 Å
F ×2; neighbours 2 Al at 1.73–1.87 Å
F ×2; neighbours 2 Al at 1.73–1.87 Å
Volume 77.7 Å³ per formula unit, formation energy −325 kcal/mol